Crystal structures of VH10N2S2O8 (computed, ±7 meV/atom)

A) P2_1, 212.9 Å³ per formula unit, relative energy 0 meV/atom; a = 5.092 Å, b = 12.862 Å, c = 6.599 Å, β = 99.9 °
   V: 6 O at 1.79–2.03 Å
   H: 0 to 1 N at 1.02 Å, 0 to 1 O at 0.98 Å
   S: 3 O at 1.50–1.56 Å
   N: 4 H at 1.02 Å
   O: 0 to 1 H at 0.98 Å, 0 to 1 V at 1.79–2.03 Å, 0 to 1 S at 1.50–1.56 Å

B) P2_1, 198.4 Å³ per formula unit, relative energy 172 meV/atom; a = 5.868 Å, b = 7.317 Å, c = 9.468 Å, β = 102.5 °
   V: 2 N at 1.84–1.96 Å, 4 O at 1.96–2.09 Å
   H: 1 O at 0.97–1.00 Å
   S: 2 O at 1.51–1.68 Å, 1 N at 1.54–1.57 Å
   N: 1 S at 1.54–1.57 Å, 1 V at 1.84–1.96 Å
   O: 0 to 1 S at 1.51–1.68 Å, 0 to 1 V at 1.96–2.09 Å, 0 to 2 H at 0.97–1.00 Å

---

Crystal structures of V3H4O8 (±10 kJ/mol)

1) P1, 165.1 Å³ per formula unit, energy above the lowest 158.7 kJ/mol
   V: 4 to 5 O at 1.69–1.96 Å
   H: 1 O at 0.97–1.01 Å
   O: 0 to 1 H at 0.97–1.01 Å, 1 to 3 V at 1.69–1.96 Å
2) P1, 137.1 Å³ per formula unit, energy above the lowest 0.0 kJ/mol
   V: 6 O at 1.62–2.21 Å
   H: 1 O at 0.97–0.98 Å
   O: 0 to 2 H at 0.97–0.98 Å, 1 to 3 V at 1.62–2.21 Å
3) P1, 166.5 Å³ per formula unit, energy above the lowest 36.5 kJ/mol
   V: 5 to 6 O at 1.60–2.24 Å
   H: 1 O at 0.97–1.03 Å
   O: 0 to 2 H at 0.97–1.03 Å, 1 to 4 V at 1.60–2.24 Å

---

Crystal structures of V3H4NO8 (±2 kcal/mol)

A) P-1, 159.8 Å³ per formula unit, relative energy 0.0 kcal/mol
   V: 5 to 6 O at 1.59–2.28 Å
   H: 1 N at 1.02 Å
   N: 4 H at 1.02 Å
   O: 1 to 3 V at 1.59–2.28 Å
B) P-1, 163.1 Å³ per formula unit, relative energy 0.4 kcal/mol
   V: 5 to 6 O at 1.60–2.25 Å
   H: 1 N at 1.02–1.04 Å
   N: 4 H at 1.02–1.04 Å
   O: 1 to 3 V at 1.60–2.25 Å

---

Relaxed crystal structure (±1.2 kcal/mol per atom)

VH20N2S2O14
Space group P2_1/c (No. 14), 78 atoms in the conventional cell
Cell: a = 6.270 Å, b = 12.355 Å, c = 9.125 Å, β = 106.91 °
V ×2 at 0.5000 0.5000 0.5000; neighbours 6 O at 2.12–2.14 Å
H ×4 at 0.8310 0.3524 0.5229; neighbours 1 O at 0.98 Å
H ×4 at 0.8477 0.4395 0.4042; neighbours 1 O at 0.98 Å
H ×4 at 0.4921 0.6918 0.3559; neighbours 1 O at 0.98 Å
H ×4 at 0.4388 0.6010 0.2314; neighbours 1 O at 0.98 Å
H ×4 at 0.5940 0.6189 0.7612; neighbours 1 O at 0.97 Å
H ×4 at 0.8201 0.5872 0.7299; neighbours 1 O at 0.98 Å
H ×4 at 0.8743 0.9199 0.6708; neighbours 1 N at 1.03 Å
H ×4 at 0.9506 0.8199 0.5706; neighbours 1 N at 1.03 Å
H ×4 at 0.8881 0.7912 0.7330; neighbours 1 N at 1.02 Å
H ×4 at 0.6886 0.8296 0.5732; neighbours 1 N at 1.02 Å
S ×4 at 0.2314 0.6295 0.9139; neighbours 4 O at 1.46–1.49 Å
N ×4 at 0.8507 0.8398 0.6382; neighbours 4 H at 1.02 Å
O ×4 at 0.8065 0.4292 0.4984; neighbours 2 H at 0.98 Å, 1 V at 2.12 Å
O ×4 at 0.5305 0.6178 0.3358; neighbours 2 H at 0.98 Å, 1 V at 2.14 Å
O ×4 at 0.6651 0.6075 0.6807; neighbours 2 H at 0.97 Å, 1 V at 2.14 Å
O ×4 at 0.4394 0.6726 0.8906; neighbours 1 S at 1.48 Å
O ×4 at 0.1135 0.5617 0.7811; neighbours 1 S at 1.48 Å
O ×4 at 0.2796 0.5651 0.0538; neighbours 1 S at 1.46 Å
O ×4 at 0.0828 0.7214 0.9229; neighbours 1 S at 1.49 Å
Volume 338.2 Å³ per formula unit, formation energy -1052 kcal/mol

---

Crystal structures of LiV2H2P4O16 (±7 meV/atom)

1) Cc, 260.4 Å³ per formula unit, energy above the lowest 0 meV/atom; a = 9.596 Å, b = 15.587 Å, c = 7.593 Å, β = 113.5 °
   Li: 5 O at 1.88–2.12 Å
   V: 6 O at 1.73–2.02 Å
   P: 4 O at 1.49–1.62 Å
   H: 1 O at 1.01 Å
   O: 0 to 1 H at 1.01 Å, 1 P at 1.49–1.62 Å, 0 to 1 V at 1.73–2.02 Å, 0 to 1 Li at 1.88–2.12 Å
2) P1, 260.8 Å³ per formula unit, energy above the lowest 6 meV/atom; a = 7.599 Å, b = 7.796 Å, c = 13.343 Å, α = 90.0 °, β = 98.1 °, γ = 90.2 °
   Li: 5 O at 1.89–2.14 Å
   V: 6 O at 1.71–2.04 Å
   P: 4 O at 1.47–1.64 Å
   H: 1 O at 1.01–1.06 Å
   O: 1 P at 1.47–1.64 Å, 0 to 1 Li at 1.89–2.14 Å, 0 to 1 V at 1.71–2.04 Å, 0 to 1 H at 1.01–1.06 Å
3) P2_1, 261.8 Å³ per formula unit, energy above the lowest 4 meV/atom; a = 7.642 Å, b = 7.771 Å, c = 9.582 Å, β = 113.1 °
   Li: 5 O at 1.88–2.18 Å
   V: 6 O at 1.72–2.01 Å
   P: 4 O at 1.47–1.64 Å
   H: 1 O at 1.00 Å
   O: 1 P at 1.47–1.64 Å, 0 to 1 Li at 1.88–2.18 Å, 0 to 1 V at 1.72–2.01 Å, 0 to 1 H at 1.00 Å

---

Relaxed crystal structure (±5 kJ/mol per atom)

V3H6O10
Space group P1 (No. 1), 38 atoms in the conventional cell
Cell: a = 5.766 Å, b = 8.803 Å, c = 8.886 Å, α = 89.37 °, β = 85.09 °, γ = 81.93 °
V ×1 at 0.7513 0.4975 0.5049; neighbours 5 O at 1.61–1.99 Å
V ×1 at 0.7570 0.9845 0.0008; neighbours 5 O at 1.61–1.99 Å
V ×1 at 0.7811 0.6270 0.1339; neighbours 4 O at 1.63–1.77 Å
V ×1 at 0.7370 0.3643 0.8775; neighbours 4 O at 1.67–1.81 Å
V ×1 at 0.7201 0.8551 0.6492; neighbours 4 O at 1.64–1.83 Å
V ×1 at 0.7137 0.1397 0.3654; neighbours 4 O at 1.66–1.79 Å
H ×1 at 0.2825 0.6767 0.4423; neighbours 1 O at 0.99 Å
H ×1 at 0.2916 0.1433 0.0655; neighbours 1 O at 0.99 Å
H ×1 at 0.3025 0.5629 0.8671; neighbours 1 O at 1.01 Å
H ×1 at 0.3137 0.1898 0.4580; neighbours 1 O at 1.01 Å
H ×1 at 0.0997 0.7093 0.9193; neighbours 1 O at 0.99 Å
H ×1 at 0.2986 0.7350 0.7806; neighbours 1 O at 1.01 Å
H ×1 at 0.3031 0.3218 0.0409; neighbours 1 O at 1.01 Å
H ×1 at 0.2869 0.2419 0.2149; neighbours 1 O at 1.03 Å
H ×1 at 0.0568 0.6868 0.3483; neighbours 1 O at 1.02 Å
H ×1 at 0.3091 0.7219 0.2694; neighbours 1 O at 1.02 Å
H ×1 at 0.2280 0.0594 0.6649; neighbours 1 O at 0.97 Å
H ×1 at 0.0709 0.2185 0.6576; neighbours 1 O at 0.97 Å
O ×1 at 0.4700 0.5353 0.5118; neighbours 1 V at 1.61 Å
O ×1 at 0.4766 0.9882 0.0177; neighbours 1 V at 1.61 Å
O ×1 at 0.8762 0.5789 0.3111; neighbours 2 V at 1.74–1.98 Å
O ×1 at 0.8262 0.3956 0.6935; neighbours 2 V at 1.70–1.94 Å
O ×1 at 0.8552 0.9064 0.8000; neighbours 2 V at 1.70–1.93 Å
O ×1 at 0.8220 0.0705 0.1964; neighbours 2 V at 1.66–1.99 Å
O ×1 at 0.8493 0.6792 0.5860; neighbours 2 V at 1.70–1.94 Å
O ×1 at 0.8391 0.2925 0.4091; neighbours 2 V at 1.68–1.99 Å
O ×1 at 0.8230 0.1794 0.9201; neighbours 2 V at 1.68–1.93 Å
O ×1 at 0.9069 0.7847 0.0680; neighbours 2 V at 1.73–1.96 Å
O ×1 at 0.4954 0.6656 0.1443; neighbours 1 V at 1.63 Å
O ×1 at 0.4473 0.4105 0.9153; neighbours 1 V at 1.67 Å
O ×1 at 0.4393 0.8496 0.6955; neighbours 1 V at 1.64 Å
O ×1 at 0.4043 0.1978 0.3566; neighbours 1 H at 1.01 Å, 1 V at 1.79 Å
O ×1 at 0.8761 0.4805 0.9992; neighbours 2 V at 1.77–1.81 Å
O ×1 at 0.7481 0.9986 0.5010; neighbours 2 V at 1.72–1.83 Å
O ×1 at 0.2032 0.6591 0.8339; neighbours 3 H at 0.99–1.01 Å
O ×1 at 0.2291 0.2461 0.1087; neighbours 3 H at 0.99–1.03 Å
O ×1 at 0.1986 0.7397 0.3650; neighbours 3 H at 0.99–1.02 Å
O ×1 at 0.2253 0.1634 0.6285; neighbours 2 H at 0.97 Å
Volume 222.5 Å³ per formula unit, formation energy -3147 kJ/mol